# Relaxed crystal structures (computed, ±3 kJ/mol per atom)

Li2MnF5
Space group P2_1/c (No. 14), 16 atoms in the conventional cell
Cell: a = 2.956 Å, b = 8.330 Å, c = 7.354 Å, β = 92.55 °
Li ×4; neighbours 5 F at 1.93–2.06 Å
Mn ×2; neighbours 6 F at 1.81–2.10 Å
F ×2; neighbours 4 Li at 1.93 Å
F ×4; neighbours 1 Mn at 1.81 Å, 2 Li at 2.05–2.06 Å
F ×4; neighbours 2 Mn at 1.88–2.10 Å, 1 Li at 1.96 Å
Volume 90.5 Å³ per formula unit, formation energy -2258 kJ/mol

LiMnF4
Space group Pbcn (No. 60), 24 atoms in the conventional cell
Cell: a = 4.491 Å, b = 11.066 Å, c = 4.964 Å
Li ×4; neighbours 6 F at 1.93–2.07 Å
Mn ×4; neighbours 6 F at 1.83–2.14 Å
F ×8; neighbours 2 Mn at 1.87–2.14 Å, 1 Li at 1.99 Å
F ×8; neighbours 1 Mn at 1.83 Å, 2 Li at 1.93–2.07 Å
Volume 61.7 Å³ per formula unit, formation energy -1687 kJ/mol

Li2MnF4
Space group P2_1/c (No. 14), 56 atoms in the conventional cell
Cell: a = 6.979 Å, b = 8.452 Å, c = 10.257 Å, β = 91.14 °
Li ×4; neighbours 4 F at 1.79–1.90 Å
Li ×4; neighbours 4 F at 1.81–1.84 Å
Li ×4; neighbours 4 F at 1.85–1.99 Å
Li ×4; neighbours 5 F at 1.85–2.21 Å
Mn ×4; neighbours 6 F at 2.03–2.30 Å
Mn ×4; neighbours 6 F at 2.00–2.38 Å
F ×4; neighbours 3 Li at 1.84–2.21 Å, 1 Mn at 2.06 Å
F ×4; neighbours 2 Li at 1.79–1.87 Å, 1 Mn at 2.03 Å
F ×4; neighbours 2 Li at 1.84–1.89 Å, 2 Mn at 2.11–2.23 Å
F ×4; neighbours 2 Li at 1.85–1.88 Å, 2 Mn at 2.06–2.38 Å
F ×4; neighbours 2 Li at 1.90–1.99 Å, 2 Mn at 2.18–2.23 Å
F ×4; neighbours 2 Li at 1.81–1.83 Å, 2 Mn at 2.17–2.30 Å
F ×4; neighbours 2 Li at 1.84–1.98 Å, 1 Mn at 2.05 Å
F ×4; neighbours 2 Li at 1.85–1.88 Å, 1 Mn at 2.00 Å
Volume 75.6 Å³ per formula unit, formation energy -2052 kJ/mol

LiMnF3
Space group Pnma (No. 62), 20 atoms in the conventional cell
Cell: a = 5.327 Å, b = 7.816 Å, c = 5.257 Å
Li ×4; neighbours 4 F at 1.89–2.07 Å
Mn ×4; neighbours 6 F at 2.07–2.18 Å
F ×4; neighbours 2 Li at 1.93–2.07 Å, 2 Mn at 2.18 Å
F ×8; neighbours 1 Li at 1.89 Å, 2 Mn at 2.07–2.09 Å
Volume 54.7 Å³ per formula unit, formation energy -1462 kJ/mol